## Mixtures of solids and their lowest-energy products at 0 K (computed)

Rh2Se3 + Lu2Se3: no products of lower energy found
3 MnCl2 + 2 Ce ⟶ 3 Mn + 2 CeCl3   -152 ± 5 kcal/mol
2 NbI5 + 5 Sr ⟶ 2 Nb + 5 SrI2   -546 ± 8 kcal/mol
3 Ag2O + 2 Cr ⟶ 6 Ag + Cr2O3   -246 ± 5 kcal/mol
HfF4 + Rh: no products of lower energy found
3 MoCl4 + Re ⟶ 3 MoCl3 + ReCl3   -36 ± 7 kcal/mol
Bi2Te3 + IrTe2: no products of lower energy found
GeF4 + PdF2: no products of lower energy found

---

CeBr3 + AsBr3: no products of lower energy found

2 Sb2Te3 + 3 BaTe ⟶ Sb + 3 BaSbTe3
Formation energies (kJ/mol): Sb2Te3 -55.90; BaTe -405.51; Sb 0.00; BaSbTe3 -443.63.
ΔE = 1×(0.00) + 3×(-443.63) − 2×(-55.90) − 3×(-405.51) ≈ -3 ± 60 kJ/mol

PbO2 + Tc2O7: no products of lower energy found

---

ReF7 + UF6: no products of lower energy found

CoS + Zn = Co + ZnS
Formation energies (kcal/mol): CoS -19.7; Zn 0.0; Co 0.0; ZnS -48.3.
ΔE = 1×(0.0) + 1×(-48.3) − 1×(-19.7) − 1×(0.0) ≈ -29 ± 2 kcal/mol

TiI4 + LaI3: no products of lower energy found

3 H2S + 2 Sc = 3 H2 + Sc2S3
Formation energies (kcal/mol): H2S -13; Sc 0; H2 0; Sc2S3 -255.
ΔE = 3×(0) + 1×(-255) − 3×(-13) − 2×(0) = -216 ± 13 kcal/mol

LiI + MnI2: no products of lower energy found

ZrBr4 + FeBr2: no products of lower energy found

PdF4 + BiF3: no products of lower energy found

2 RbF + Ca = 2 Rb + CaF2
Formation energies (kcal/mol): RbF -133.3; Ca 0.0; Rb 0.0; CaF2 -294.6.
ΔE = 2×(0.0) + 1×(-294.6) − 2×(-133.3) − 1×(0.0) ≈ -28 ± 2 kcal/mol